## Crystal structures (calculated, machine-learned potential, ±0.05 eV/atom)

Ba3Ge4
Space group Cmmm (No. 65), 56 atoms in the conventional cell
Cell: a = 11.698 Å, b = 12.142 Å, c = 12.044 Å
Ba ×8 at 0.7500 0.2500 0.7433; neighbours 8 Ge at 3.29–3.47 Å, 8 Ba at 4.28–4.46 Å
Ba ×4 at 0.0000 0.0000 0.3245; neighbours 8 Ge at 3.36–3.55 Å, 9 Ba at 4.23–4.64 Å
Ba ×4 at 0.0000 0.5000 0.1588; neighbours 8 Ge at 3.25–3.56 Å, 9 Ba at 3.83–4.54 Å
Ba ×4 at 0.8385 0.0000 0.0000; neighbours 8 Ge at 3.37–3.62 Å, 9 Ba at 3.78–4.46 Å
Ba ×4 at 0.0000 0.6598 0.5000; neighbours 8 Ge at 3.52–3.64 Å, 9 Ba at 3.88–4.64 Å
Ge ×8 at 0.3028 0.0000 0.3485; neighbours 2 Ge at 2.57 Å, 6 Ba at 3.25–3.55 Å
Ge ×8 at 0.0000 0.2071 0.1397; neighbours 2 Ge at 2.61 Å, 6 Ba at 3.29–3.57 Å
Ge ×8 at 0.8585 0.2978 0.0000; neighbours 3 Ge at 2.61–2.79 Å, 6 Ba at 3.37–3.62 Å
Ge ×8 at 0.1940 0.1063 0.5000; neighbours 3 Ge at 2.57 Å, 6 Ba at 3.36–3.64 Å
Volume 213.8 Å³ per formula unit, formation energy -0.650 eV/atom

Er2IrAg
Space group Fm-3m (No. 225), 16 atoms in the conventional cell
Cell: a = 6.892 Å
Er ×8 at 0.7500 0.2500 0.2500; neighbours 4 Ag at 2.98 Å, 4 Ir at 2.98 Å, 6 Er at 3.45 Å
Ag ×4 at 0.0000 0.0000 0.5000; neighbours 8 Er at 2.98 Å, 6 Ir at 3.45 Å
Ir ×4 at 0.5000 0.0000 0.5000; neighbours 8 Er at 2.98 Å, 6 Ag at 3.45 Å
Volume 81.8 Å³ per formula unit, formation energy -0.624 eV/atom

ZnNi2O4
Space group P-1 (No. 2), 28 atoms in the conventional cell
Cell: a = 4.895 Å, b = 5.767 Å, c = 10.238 Å, α = 82.16 °, β = 83.42 °, γ = 89.31 °
Zn ×2 at 0.6299 0.7104 0.2386; neighbours 5 O at 1.96–2.22 Å
Zn ×2 at 0.9524 0.6874 0.7377; neighbours 5 O at 1.97–2.20 Å
Ni ×2 at 0.9898 0.2437 0.5233; neighbours 6 O at 1.86–2.28 Å
Ni ×2 at 0.9924 0.2544 0.0021; neighbours 6 O at 1.86–2.08 Å
Ni ×1 at 0.5000 0.0000 0.5000; neighbours 6 O at 1.89–2.07 Å
Ni ×1 at 0.5000 0.5000 0.0000; neighbours 6 O at 1.87–2.04 Å
Ni ×1 at 0.5000 0.5000 0.5000; neighbours 6 O at 1.86–2.07 Å
Ni ×1 at 0.5000 0.0000 0.0000; neighbours 6 O at 1.88–2.09 Å
O ×2 at 0.6327 0.2466 0.6075; neighbours 3 Ni at 1.86–2.07 Å, 1 Zn at 1.96 Å
O ×2 at 0.6745 0.2722 0.9075; neighbours 3 Ni at 1.87–1.92 Å, 1 Zn at 2.22 Å
O ×2 at 0.3310 0.2671 0.4158; neighbours 3 Ni at 1.89–1.93 Å, 1 Zn at 2.20 Å
O ×2 at 0.2866 0.2479 0.1028; neighbours 3 Ni at 1.86–2.09 Å, 1 Zn at 1.97 Å
O ×2 at 0.8528 0.0658 0.4016; neighbours 3 Ni at 1.90–2.02 Å, 1 Zn at 2.03 Å
O ×2 at 0.8157 0.4633 0.1148; neighbours 3 Ni at 1.91–2.05 Å, 2 Zn at 2.08–2.16 Å
O ×2 at 0.1337 0.4498 0.6239; neighbours 3 Ni at 1.87–2.28 Å, 2 Zn at 2.04 Å
O ×2 at 0.1993 0.0505 0.8999; neighbours 3 Ni at 1.89–2.08 Å, 1 Zn at 1.96 Å
Volume 71.1 Å³ per formula unit, formation energy -1.174 eV/atom

La4Ti9Si4O30
Space group C2/m (No. 12), 94 atoms in the conventional cell
Cell: a = 13.539 Å, b = 5.721 Å, c = 15.124 Å, β = 111.05 °
La ×4 at 0.1079 0.0000 0.8147; neighbours 10 O at 2.47–3.16 Å
La ×4 at 0.8888 0.5000 0.8102; neighbours 10 O at 2.47–3.04 Å
Ti ×4 at 0.9384 0.5000 0.6161; neighbours 6 O at 1.82–2.26 Å, 2 Ti at 2.90 Å
Ti ×8 at 0.3318 0.7344 0.3899; neighbours 6 O at 1.91–2.12 Å, 1 Ti at 2.68 Å
Ti ×4 at 0.0955 0.0000 0.3811; neighbours 6 O at 1.83–2.26 Å, 2 Ti at 2.90 Å
Ti ×2 at 0.0000 0.0000 0.0000; neighbours 6 O at 1.95–2.13 Å
Si ×4 at 0.2408 0.0000 0.1794; neighbours 4 O at 1.60–1.62 Å
Si ×4 at 0.8688 0.5000 0.0355; neighbours 4 O at 1.59–1.64 Å
O ×8 at 0.0381 0.7486 0.2848; neighbours 2 Ti at 2.00 Å, 2 La at 2.47 Å
O ×8 at 0.2734 0.7609 0.2402; neighbours 1 Si at 1.62 Å, 1 Ti at 2.12 Å, 2 La at 2.54 Å
O ×4 at 0.5763 0.5000 0.6332; neighbours 3 Ti at 1.94–2.26 Å, 1 La at 2.62 Å
O ×4 at 0.4273 0.0000 0.3848; neighbours 3 Ti at 1.82–2.01 Å
O ×4 at 0.7795 0.5000 0.6334; neighbours 3 Ti at 1.95–2.26 Å, 1 La at 2.55 Å
O ×4 at 0.1956 0.5000 0.8926; neighbours 2 Si at 1.61 Å, 2 La at 3.16 Å
O ×4 at 0.2300 0.0000 0.3800; neighbours 3 Ti at 1.83–2.02 Å
O ×8 at 0.1162 0.2467 0.4748; neighbours 3 Ti at 1.91–1.95 Å
O ×8 at 0.9441 0.2682 0.0681; neighbours 1 Si at 1.64 Å, 1 Ti at 2.13 Å, 2 La at 2.62–2.70 Å
O ×4 at 0.1156 0.0000 0.1223; neighbours 1 Si at 1.60 Å, 1 Ti at 1.95 Å, 2 La at 3.04 Å
O ×4 at 0.2037 0.5000 0.0735; neighbours 1 Si at 1.59 Å, 2 La at 2.50 Å
Volume 546.6 Å³ per formula unit, formation energy -3.420 eV/atom

La5Pb3P
Space group P6_3/mcm (No. 193), 18 atoms in the conventional cell
Cell: a = 9.544 Å, c = 7.172 Å
La ×6 at 0.7607 0.0000 0.7500; neighbours 2 P at 2.90 Å, 5 Pb at 3.33–3.90 Å, 10 La at 3.96–4.25 Å
La ×4 at 0.3333 0.6667 0.0000; neighbours 6 Pb at 3.42 Å, 8 La at 3.59–4.12 Å
P ×2 at 0.0000 0.0000 0.0000; neighbours 6 La at 2.90 Å
Pb ×6 at 0.4006 0.0000 0.7500; neighbours 9 La at 3.33–3.90 Å
Volume 282.9 Å³ per formula unit, formation energy -1.043 eV/atom

Hg2SbF6
Space group C2/c (No. 15), 36 atoms in the conventional cell
Cell: a = 7.751 Å, b = 7.742 Å, c = 11.218 Å, β = 110.03 °
Hg ×4 at 0.5000 0.5000 0.0000; neighbours 2 Hg at 2.74 Å
Hg ×4 at 0.7500 0.7500 0.5000; neighbours 2 Hg at 2.74 Å
Sb ×4 at 0.0000 0.3758 0.7500; neighbours 6 F at 1.88 Å
F ×4 at 0.0000 0.1334 0.7500; neighbours 1 Sb at 1.88 Å
F ×8 at 0.2417 0.3758 0.7493; neighbours 1 Sb at 1.88 Å
F ×8 at 0.0899 0.3755 0.9292; neighbours 1 Sb at 1.89 Å
F ×4 at 0.0000 0.6181 0.7500; neighbours 1 Sb at 1.88 Å
Volume 158.1 Å³ per formula unit, formation energy -1.921 eV/atom

---

## Crystal structures (±1.2 kcal/mol per atom)

### InBi2S4Cl
Space group C2/m (No. 12), 16 atoms in the conventional cell
Cell: a = 12.340 Å, b = 3.872 Å, c = 8.527 Å, β = 115.52 °
In ×2; neighbours 6 S at 2.58–2.63 Å
Bi ×4; neighbours 6 S at 2.66–3.28 Å, 2 Cl at 3.11 Å
S ×4; neighbours 1 In at 2.58 Å, 3 Bi at 2.66–3.28 Å
S ×4; neighbours 2 In at 2.63 Å, 3 Bi at 2.68–3.14 Å
Cl ×2; neighbours 4 Bi at 3.11 Å
Volume 183.8 Å³ per formula unit, formation energy -108 kcal/mol

---

### LiPrS2O8
Space group P-4n2 (No. 118), 24 atoms in the conventional cell
Cell: a = 7.626 Å, c = 6.143 Å
Li ×2; neighbours 4 O at 1.87 Å
Pr ×2; neighbours 8 O at 2.45–2.50 Å
S ×4; neighbours 4 O at 1.46–1.49 Å
O ×8; neighbours 1 S at 1.46 Å, 1 Pr at 2.45 Å
O ×8; neighbours 1 S at 1.49 Å, 1 Li at 1.87 Å, 1 Pr at 2.50 Å
Volume 178.6 Å³ per formula unit, formation energy -603 kcal/mol
Same arrangement of atoms: LiSmS2O8, LiLuS2O8, LiDyS2O8

---

### TmBi3
Space group P6_3/mmc (No. 194), 8 atoms in the conventional cell
Cell: a = 6.736 Å, c = 5.896 Å
Tm ×2; neighbours 12 Bi at 3.37–3.49 Å
Bi ×6; neighbours 8 Bi at 3.23–3.58 Å, 4 Tm at 3.37–3.49 Å
Volume 115.9 Å³ per formula unit, formation energy -34 kcal/mol
Same arrangement of atoms: Cd3Pb

---

### CdZr4O9
Space group C2/m (No. 12), 56 atoms in the conventional cell
Cell: a = 33.279 Å, b = 3.435 Å, c = 5.958 Å, β = 91.40 °
Zr ×4; neighbours 7 O at 2.07–2.29 Å
Zr ×4; neighbours 7 O at 2.08–2.29 Å
Zr ×4; neighbours 7 O at 2.05–2.32 Å
Zr ×4; neighbours 7 O at 2.05–2.31 Å
Cd ×2; neighbours 6 O at 2.24–2.28 Å
Cd ×2; neighbours 4 O at 1.98–2.53 Å
O ×4; neighbours 3 Zr at 2.08–2.28 Å, 1 Cd at 2.28 Å
O ×4; neighbours 3 Zr at 2.11–2.29 Å, 1 Cd at 2.53 Å
O ×4; neighbours 3 Cd at 1.98–2.24 Å, 1 Zr at 2.08 Å
O ×4; neighbours 3 Zr at 2.07–2.17 Å
O ×4; neighbours 4 Zr at 2.08–2.29 Å
O ×4; neighbours 4 Zr at 2.08–2.32 Å
O ×4; neighbours 3 Zr at 2.05–2.18 Å
O ×4; neighbours 4 Zr at 2.10–2.31 Å
O ×4; neighbours 3 Zr at 2.05–2.18 Å
Volume 170.2 Å³ per formula unit, formation energy -1093 kcal/mol

---

### Ag7NbS6
Space group P1 (No. 1), 14 atoms in the conventional cell
Cell: a = 7.293 Å, b = 7.304 Å, c = 7.315 Å, α = 62.91 °, β = 60.85 °, γ = 60.77 °
Nb ×1; neighbours 4 S at 2.28–2.33 Å
Ag ×1; neighbours 4 S at 2.51–2.75 Å
Ag ×1; neighbours 4 S at 2.55–2.88 Å
Ag ×1; neighbours 4 S at 2.49–3.01 Å
Ag ×1; neighbours 4 S at 2.49–2.99 Å
Ag ×1; neighbours 4 S at 2.50–2.78 Å
Ag ×1; neighbours 4 S at 2.54–2.85 Å
Ag ×1; neighbours 3 S at 2.49–2.63 Å
S ×1; neighbours 6 Ag at 2.49–2.88 Å
S ×1; neighbours 7 Ag at 2.50–3.01 Å
S ×1; neighbours 1 Nb at 2.28 Å, 3 Ag at 2.55–2.63 Å
S ×1; neighbours 1 Nb at 2.29 Å, 3 Ag at 2.53–2.78 Å
S ×1; neighbours 1 Nb at 2.29 Å, 3 Ag at 2.52–2.75 Å
S ×1; neighbours 1 Nb at 2.33 Å, 5 Ag at 2.49–2.76 Å
Volume 284.7 Å³ per formula unit, formation energy -98 kcal/mol

---

### Na3Fe2Ge3O12
Space group Ia-3d (No. 230), 160 atoms in the conventional cell
Cell: a = 11.978 Å
Na ×24; neighbours 8 O at 2.34–2.47 Å
Fe ×16; neighbours 6 O at 1.88 Å
Ge ×24; neighbours 4 O at 1.76 Å
O ×96; neighbours 1 Ge at 1.76 Å, 1 Fe at 1.88 Å, 2 Na at 2.34–2.47 Å
Volume 214.8 Å³ per formula unit, formation energy -783 kcal/mol
Same arrangement of atoms: La3Tm2Ga3O12, Pr3Lu2Ga3O12, Ca3Co2Si3O12, Sr3Tm2Ge3O12

---

### CaFe2P2O9
Space group Pnma (No. 62), 56 atoms in the conventional cell
Cell: a = 14.232 Å, b = 6.364 Å, c = 7.264 Å
Ca ×4; neighbours 7 O at 2.33–2.90 Å
Fe ×4; neighbours 6 O at 1.88–2.22 Å
Fe ×4; neighbours 6 O at 1.99–2.06 Å
P ×4; neighbours 4 O at 1.49–1.55 Å
P ×4; neighbours 4 O at 1.54 Å
O ×8; neighbours 1 P at 1.54 Å, 1 Fe at 2.01 Å, 1 Ca at 2.33 Å
O ×4; neighbours 1 P at 1.55 Å, 2 Fe at 2.06 Å
O ×4; neighbours 3 Fe at 1.88–1.99 Å, 1 Ca at 2.90 Å
O ×4; neighbours 1 P at 1.54 Å, 1 Fe at 2.08 Å, 1 Ca at 2.42 Å
O ×8; neighbours 1 P at 1.53 Å, 1 Fe at 2.00 Å, 1 Ca at 2.40 Å
O ×4; neighbours 1 P at 1.49 Å, 1 Fe at 1.90 Å
O ×4; neighbours 1 P at 1.54 Å, 1 Fe at 2.22 Å, 1 Ca at 2.48 Å
Volume 164.5 Å³ per formula unit, formation energy -808 kcal/mol

---

### PbSnP2O8
Space group P2_1/c (No. 14), 48 atoms in the conventional cell
Cell: a = 4.814 Å, b = 14.667 Å, c = 9.813 Å, β = 116.35 °
Sn ×4; neighbours 6 O at 2.00–2.05 Å
P ×4; neighbours 4 O at 1.52–1.54 Å
P ×4; neighbours 4 O at 1.50–1.55 Å
Pb ×4; neighbours 6 O at 2.26–3.01 Å
O ×4; neighbours 1 P at 1.52 Å, 1 Sn at 2.00 Å
O ×4; neighbours 1 P at 1.54 Å, 1 Sn at 2.02 Å
O ×4; neighbours 1 P at 1.54 Å, 1 Sn at 2.02 Å
O ×4; neighbours 1 P at 1.53 Å, 3 Pb at 2.37–3.01 Å
O ×4; neighbours 1 P at 1.50 Å, 1 Pb at 2.26 Å
O ×4; neighbours 1 P at 1.55 Å, 1 Sn at 2.04 Å, 1 Pb at 2.70 Å
O ×4; neighbours 1 P at 1.54 Å, 1 Sn at 2.03 Å
O ×4; neighbours 1 P at 1.55 Å, 1 Sn at 2.05 Å, 1 Pb at 2.72 Å
Volume 155.2 Å³ per formula unit, formation energy -625 kcal/mol